Mixtures of solids and their lowest-energy products at 0 K (computed)

UO3 + 2 Gd → U + Gd2O3   -6.18 ± 0.12 eV
In2Te3 + 2 Er → 2 In + Er2Te3   -6.29 ± 0.3 eV
Li2S + Ag2S: no products of lower energy found
ZnTe + Bi: no products of lower energy found

---

4 EuBr3 + Hf -> 4 EuBr2 + HfBr4
Formation energies (kcal/mol): EuBr3 -175.41; Hf 0.00; EuBr2 -167.17; HfBr4 -169.38.
ΔE = 4×(-167.17) + 1×(-169.38) − 4×(-175.41) − 1×(0.00) ≈ -136 ± 8 kcal/mol

PCl5 + OsCl4: no products of lower energy found

SmF3 + IrF3: no products of lower energy found

Cr2Te3 + 3 Ca -> 2 Cr + 3 CaTe
Formation energies (kcal/mol): Cr2Te3 -40.8; Ca 0.0; Cr 0.0; CaTe -87.4.
ΔE = 2×(0.0) + 3×(-87.4) − 1×(-40.8) − 3×(0.0) ≈ -221 ± 7 kcal/mol

---

PbTe + 5 Cs2Te ⟶ Pb + 2 Cs5Te3   -20 ± 60 kJ/mol
LiI + Ir: no products of lower energy found
30 NiS + 12 Np ⟶ 15 Ni + 5 Ni3S2 + 4 Np3S5   -4517 ± 300 kJ/mol

---

Pm2Se3 + 3 Eu ⟶ 2 Pm + 3 EuSe
Formation energies (kJ/mol): Pm2Se3 -1078.10; Eu 0.00; Pm 0.00; EuSe -456.54.
ΔE = 2×(0.00) + 3×(-456.54) − 1×(-1078.10) − 3×(0.00) ≈ -292 ± 30 kJ/mol

AlI3 + 3 Li ⟶ Al + 3 LiI
Formation energies (kJ/mol): AlI3 -303; Li 0; Al 0; LiI -272.
ΔE = 1×(0) + 3×(-272) − 1×(-303) − 3×(0) = -513 ± 13 kJ/mol

10 GeS + 5 Ti ⟶ 9 Ge + GeS2 + Ti5S8
Formation energies (kJ/mol): GeS -58.9; Ti 0.0; Ge 0.0; GeS2 -127.6; Ti5S8 -1944.4.
ΔE = 9×(0.0) + 1×(-127.6) + 1×(-1944.4) − 10×(-58.9) − 5×(0.0) ≈ -1483 ± 80 kJ/mol

EuCl3 + SbCl3: no products of lower energy found

Sb2O5 + Tc2O7: no products of lower energy found

Rh2O3 + PdO: no products of lower energy found

Nd2Se3 + MoSe2: no products of lower energy found

CeBr3 + TaBr5: no products of lower energy found

---

SmI3 + CaI2: no products of lower energy found
CoO + Rh: no products of lower energy found
NdBr3 + Ru: no products of lower energy found
3 SnS2 + 2 U = Sn + 2 SnS + 2 US2   -8.47 ± 1 eV

---

Pr2O3 + U: no products of lower energy found
Nd2Se3 + Gd2Se3: no products of lower energy found
MgCl2 + GdCl3: no products of lower energy found
BF3 + Pb: no products of lower energy found
Tc2O7 + Np2O5: no products of lower energy found
3 AgF + Sc → 3 Ag + ScF3   -10.78 ± 0.14 eV
CCl3 + 3 Li → C + 3 LiCl   -11.60 ± 0.14 eV
ZnS + Cr: no products of lower energy found
IrTe2 + MnTe: no products of lower energy found
CeCl3 + Ni: no products of lower energy found